# Relaxed crystal structures (computed, from a machine-learned potential, ±0.03 eV/atom)

### BiO2
Space group Imma (No. 74), 24 atoms in the conventional cell
Cell: a = 6.832 Å, b = 7.370 Å, c = 7.181 Å
Bi ×4 at 0.5000 0.7500 0.7489
Bi ×4 at 0.7500 0.7500 0.2500
O ×8 at 0.2486 0.2500 0.4646
O ×8 at 0.0000 0.0683 0.7513
Volume 45.2 Å³ per formula unit, formation energy −0.914 eV/atom

### Bi2O3
Space group R3 (No. 146), 195 atoms in the conventional cell
Cell: a = 14.437 Å, c = 17.677 Å
Bi ×9 at 0.1911 0.0203 0.8401
Bi ×9 at 0.5144 0.3274 0.4946
Bi ×9 at 0.2352 0.2758 0.9435
Bi ×9 at 0.5163 0.1681 0.6669
Bi ×9 at 0.3977 0.2916 0.7799
Bi ×9 at 0.2721 0.0517 0.0404
Bi ×9 at 0.4545 0.0562 0.8793
Bi ×3 at 0.6667 0.3333 0.8326
Bi ×9 at 0.5129 0.3218 0.0069
Bi ×3 at 0.6667 0.3333 0.3127
O ×9 at 0.2073 0.1605 0.7960
O ×9 at 0.1219 0.5052 0.8627
O ×9 at 0.4010 0.8098 0.7040
O ×9 at 0.3428 0.0558 0.8040
O ×9 at 0.5082 0.3772 0.6171
O ×9 at 0.2556 0.1306 0.9417
O ×3 at 0.6667 0.3333 0.5133
O ×9 at 0.3781 0.3635 0.8751
O ×9 at 0.6186 0.6220 0.6275
O ×9 at 0.5492 0.0997 0.7725
O ×9 at 0.6542 0.9676 0.7100
O ×9 at 0.5216 0.2485 0.8927
O ×3 at 0.6667 0.3333 0.6797
O ×9 at 0.4517 0.1672 0.0461
O ×3 at 0.6667 0.3333 0.0379
Volume 81.8 Å³ per formula unit, formation energy −1.172 eV/atom

* * *

Bi3O2
Space group I4/mmm (No. 139), 10 atoms in the conventional cell
Cell: a = 3.889 Å, c = 13.899 Å
Bi ×4; neighbours 4 O at 2.32 Å
Bi ×2
O ×4; neighbours 4 Bi at 2.32 Å
Volume 105.1 Å³ per formula unit, formation energy -0.626 eV/atom

---

Bi3O7
Space group Imma (No. 74), 40 atoms in the conventional cell
Cell: a = 7.736 Å, b = 11.638 Å, c = 6.800 Å
Bi ×8; neighbours 6 O at 2.05–2.26 Å
Bi ×4; neighbours 6 O at 2.03–2.14 Å
O ×16; neighbours 3 Bi at 2.14–2.26 Å
O ×4; neighbours 2 Bi at 2.03 Å
O ×8; neighbours 2 Bi at 2.05 Å
Volume 153.0 Å³ per formula unit, formation energy -0.653 eV/atom

---

Bi2O3
Space group R3m (No. 160), 30 atoms in the conventional cell
Cell: a = 7.915 Å, c = 10.006 Å
Bi ×9; neighbours 5 O at 2.10–2.88 Å
Bi ×3; neighbours 6 O at 2.09–2.85 Å
O ×9; neighbours 3 Bi at 2.10–2.85 Å
O ×9; neighbours 4 Bi at 2.09–2.88 Å
Volume 90.5 Å³ per formula unit, formation energy -1.107 eV/atom

---

BiO2
Space group P6_3/mmc (No. 194), 6 atoms in the conventional cell
Cell: a = 3.734 Å, c = 7.615 Å
Bi ×2; neighbours 8 O at 2.40–2.75 Å
O ×4; neighbours 4 Bi at 2.40–2.75 Å
Volume 46.0 Å³ per formula unit, formation energy -0.341 eV/atom